Crystal structures (calculated, ±6 kJ/mol per atom)

### YbHO2
Space group P2_1/m (No. 11), 8 atoms in the conventional cell
Cell: a = 4.244 Å, b = 3.555 Å, c = 5.845 Å, β = 109.02 °
Yb ×2 at 0.3314 0.7500 0.1889
H ×2 at 0.9811 0.7500 0.5805
O ×2 at 0.7679 0.7500 0.0549
O ×2 at 0.7481 0.7500 0.5631
Volume 41.7 Å³ per formula unit, formation energy -1070 kJ/mol

### ZnH2O2
Space group P1 (No. 1), 30 atoms in the conventional cell
Cell: a = 3.279 Å, b = 8.018 Å, c = 12.215 Å, α = 71.52 °, β = 83.58 °, γ = 89.28 °
Zn ×1 at 0.8552 0.7032 0.1666
Zn ×1 at 0.1721 0.3108 0.8229
Zn ×1 at 0.1854 0.8628 0.8203
Zn ×1 at 0.8026 0.1375 0.1733
Zn ×1 at 0.7413 0.7976 0.4338
Zn ×1 at 0.2368 0.2061 0.5595
H ×1 at 0.1318 0.6045 0.3491
H ×1 at 0.5515 0.4082 0.6343
H ×1 at 0.1627 0.8841 0.6152
H ×1 at 0.7693 0.1202 0.3793
H ×1 at 0.3574 0.4892 0.1283
H ×1 at 0.6615 0.5153 0.8688
H ×1 at 0.5931 0.6883 0.9632
H ×1 at 0.3842 0.3159 0.0358
H ×1 at 0.1869 0.6151 0.5752
H ×1 at 0.7791 0.3889 0.4183
H ×1 at 0.9541 0.9907 0.0289
H ×1 at 0.4629 0.0335 0.9324
O ×1 at 0.8492 0.6346 0.3389
O ×1 at 0.2640 0.3742 0.6515
O ×1 at 0.1563 0.9686 0.6577
O ×1 at 0.7276 0.0362 0.3390
O ×1 at 0.3779 0.6155 0.1178
O ×1 at 0.6511 0.3904 0.8747
O ×1 at 0.6629 0.7276 0.8789
O ×1 at 0.3182 0.2784 0.1196
O ×1 at 0.2037 0.7378 0.5270
O ×1 at 0.7737 0.2669 0.4677
O ×1 at 0.7760 0.9526 0.1019
O ×1 at 0.2305 0.0561 0.8879
Volume 50.4 Å³ per formula unit, formation energy -665 kJ/mol

### ZnH2O2
Space group P1 (No. 1), 30 atoms in the conventional cell
Cell: a = 3.269 Å, b = 8.036 Å, c = 12.261 Å, α = 71.08 °, β = 83.77 °, γ = 88.55 °
Zn ×1 at 0.8083 0.1311 0.1738
Zn ×1 at 0.1836 0.8568 0.8260
Zn ×1 at 0.1460 0.2876 0.8343
Zn ×1 at 0.8161 0.6801 0.1761
Zn ×1 at 0.7817 0.7754 0.4343
Zn ×1 at 0.2549 0.2128 0.5678
H ×1 at 0.4438 0.0514 0.3640
H ×1 at 0.2354 0.8910 0.6175
H ×1 at 0.8678 0.4088 0.6520
H ×1 at 0.8451 0.5064 0.3815
H ×1 at 0.3103 0.3817 0.1282
H ×1 at 0.6776 0.6064 0.8723
H ×1 at 0.5542 0.3437 0.9644
H ×1 at 0.4249 0.6446 0.0336
H ×1 at 0.2342 0.6220 0.5816
H ×1 at 0.8079 0.2035 0.4218
H ×1 at 0.5229 0.9625 0.0644
H ×1 at 0.0291 0.0001 0.9707
O ×1 at 0.7313 0.0306 0.3457
O ×1 at 0.2558 0.9716 0.6610
O ×1 at 0.1474 0.3712 0.6632
O ×1 at 0.8699 0.6310 0.3369
O ×1 at 0.3183 0.2627 0.1219
O ×1 at 0.6699 0.7205 0.8844
O ×1 at 0.6232 0.3820 0.8806
O ×1 at 0.3486 0.6012 0.1176
O ×1 at 0.2460 0.7417 0.5285
O ×1 at 0.7906 0.2750 0.4725
O ×1 at 0.7526 0.9395 0.1106
O ×1 at 0.2144 0.0377 0.8995
Volume 50.5 Å³ per formula unit, formation energy -663 kJ/mol

### ZnH2O2
Space group P-3m1 (No. 164), 5 atoms in the conventional cell
Cell: a = 3.178 Å, c = 4.573 Å
Zn ×1 at 0.0000 0.0000 0.0000
H ×2 at 0.6667 0.3333 0.5643
O ×2 at 0.6667 0.3333 0.7745
Volume 40.0 Å³ per formula unit, formation energy -664 kJ/mol

### PaH3
Space group Pm-3n (No. 223), 32 atoms in the conventional cell
Cell: a = 6.601 Å
Pa ×2 at 0.5000 0.5000 0.5000
Pa ×6 at 0.7500 0.5000 0.0000
H ×24 at 0.5000 0.6557 0.8053
Volume 36.0 Å³ per formula unit, formation energy -154 kJ/mol

### PbH
Space group Pm (No. 6), 4 atoms in the conventional cell
Cell: a = 3.284 Å, b = 7.534 Å, c = 3.309 Å, β = 113.61 °
H ×2 at 0.4642 0.2719 0.8992
Pb ×1 at 0.7408 0.5000 0.1972
Pb ×1 at 0.3305 0.0000 0.7544
Volume 37.5 Å³ per formula unit, formation energy 93 kJ/mol

### PdH
Space group P6_3mc (No. 186), 4 atoms in the conventional cell
Cell: a = 2.910 Å, c = 4.934 Å
H ×2 at 0.6667 0.3333 0.5061
Pd ×2 at 0.6667 0.3333 0.8689
Volume 18.1 Å³ per formula unit, formation energy -7 kJ/mol

### Pd4H3
Space group R-3m (No. 166), 21 atoms in the conventional cell
Cell: a = 2.849 Å, c = 27.802 Å
H ×6 at 0.6667 0.3333 0.5919
H ×3 at 0.0000 0.0000 0.5000
Pd ×6 at 0.6667 0.3333 0.4580
Pd ×6 at 0.6667 0.3333 0.7073
Volume 65.1 Å³ per formula unit, formation energy -31 kJ/mol

* * *

Crystal structures (±5 kJ/mol per atom)

Pd3H
Space group Immm (No. 71), 8 atoms in the conventional cell
Cell: a = 2.787 Å, b = 3.966 Å, c = 8.331 Å
H ×2 at 0.5000 0.5000 0.5000
Pd ×2 at 0.5000 0.0000 0.5000
Pd ×4 at 0.5000 0.0000 0.8316
Volume 46.0 Å³ per formula unit, formation energy -6 kJ/mol

Pd3H4
Space group P4mm (No. 99), 7 atoms in the conventional cell
Cell: a = 2.923 Å, c = 6.843 Å
H ×2 at 0.0000 0.5000 0.0918
H ×2 at 0.0000 0.5000 0.6814
Pd ×1 at 0.5000 0.5000 0.9239
Pd ×1 at 0.5000 0.5000 0.5331
Pd ×1 at 0.0000 0.0000 0.2467
Volume 58.5 Å³ per formula unit, formation energy 68 kJ/mol

Rb2PdH4
Space group P4_2/mnm (No. 136), 14 atoms in the conventional cell
Cell: a = 5.794 Å, c = 8.485 Å
Rb ×4 at 0.0000 0.5000 0.2500
H ×4 at 0.5000 0.5000 0.3063
H ×4 at 0.2992 0.7008 0.5000
Pd ×2 at 0.5000 0.5000 0.5000
Volume 142.4 Å³ per formula unit, formation energy -198 kJ/mol

Pd3ScH4
Space group Pm-3m (No. 221), 8 atoms in the conventional cell
Cell: a = 4.155 Å
Sc ×1 at 0.0000 0.0000 0.0000
H ×3 at 0.5000 0.0000 0.0000
H ×1 at 0.5000 0.5000 0.5000
Pd ×3 at 0.0000 0.5000 0.5000
Volume 71.7 Å³ per formula unit, formation energy -238 kJ/mol

PdTi2H3
Space group P4/mmm (No. 123), 12 atoms in the conventional cell
Cell: a = 2.906 Å, c = 12.699 Å
Ti ×2 at 0.5000 0.5000 0.3398
Ti ×2 at 0.0000 0.0000 0.8551
H ×4 at 0.5000 0.0000 0.2398
H ×2 at 0.0000 0.0000 0.3642
Pd ×1 at 0.5000 0.5000 0.0000
Pd ×1 at 0.0000 0.0000 0.5000
Volume 53.6 Å³ per formula unit, formation energy -242 kJ/mol

PdTi2H
Space group P4/mmm (No. 123), 8 atoms in the conventional cell
Cell: a = 2.882 Å, c = 11.791 Å
Ti ×2 at 0.5000 0.5000 0.3338
Ti ×2 at 0.0000 0.0000 0.8417
H ×2 at 0.0000 0.0000 0.3195
Pd ×1 at 0.5000 0.5000 0.0000
Pd ×1 at 0.0000 0.0000 0.5000
Volume 49.0 Å³ per formula unit, formation energy -176 kJ/mol